Crystal structures (calculated, ±1.2 kcal/mol per atom)

### Eu5P3O12F
Space group P6_3/m (No. 176), 42 atoms in the conventional cell
Cell: a = 9.694 Å, c = 7.261 Å
Eu ×4 at 0.6667 0.3333 0.4997
Eu ×6 at 0.7599 0.0152 0.2500
P ×6 at 0.5992 0.6322 0.2500
O ×6 at 0.8514 0.3311 0.2500
O ×6 at 0.4157 0.5355 0.2500
O ×12 at 0.6537 0.7400 0.4215
F ×2 at 0.0000 0.0000 0.2500
Volume 295.5 Å³ per formula unit, formation energy -1620 kcal/mol
Same arrangement of atoms: Sr5V3O12F, Sm5Si3NO12, Sr5P3O12F, Ca5P3O12F

### BaSrBiSbO6
Space group F-43m (No. 216), 40 atoms in the conventional cell
Cell: a = 8.473 Å
Ba ×4 at 0.0000 0.0000 0.0000
Sr ×4 at 0.5000 0.0000 0.0000
Bi ×4 at 0.7500 0.2500 0.2500
Sb ×4 at 0.7500 0.2500 0.7500
O ×24 at 0.5172 0.7500 0.2500
Volume 152.1 Å³ per formula unit, formation energy -513 kcal/mol
Same arrangement of atoms: KBaPrBiO6, NaInNbWO6, CaSnVWO6, NdEuFeZrO6

### WP2O7
Space group Pbca (No. 61), 40 atoms in the conventional cell
Cell: a = 8.192 Å, b = 8.330 Å, c = 8.250 Å
P ×8 at 0.3916 0.3897 0.3894
W ×4 at 0.0000 0.0000 0.0000
O ×4 at 0.5000 0.5000 0.5000
O ×8 at 0.2174 0.0881 0.9430
O ×8 at 0.9477 0.2207 0.0902
O ×8 at 0.0866 0.9457 0.2173
Volume 140.7 Å³ per formula unit, formation energy -513 kcal/mol

### PmCu2Ga
Space group Fm-3m (No. 225), 16 atoms in the conventional cell
Cell: a = 6.489 Å
Pm ×4 at 0.5000 0.5000 0.5000
Ga ×4 at 0.0000 0.0000 0.0000
Cu ×8 at 0.7500 0.7500 0.2500
Volume 68.3 Å³ per formula unit, formation energy -33 kcal/mol
Same arrangement of atoms: LuScRh2, SmRh2Ga, MgYRh2